Relaxed crystal structures (computed, ±5 kJ/mol per atom)

### Ru3H2C8SO8
Space group P-1 (No. 2), 132 atoms in the conventional cell
Cell: a = 11.189 Å, b = 12.382 Å, c = 18.571 Å, α = 87.24 °, β = 72.73 °, γ = 64.61 °
H: neighbours 2 Ru at 1.72–1.83 Å
Ru: neighbours 1 to 2 H at 1.72–1.83 Å, 2 to 3 C at 1.89–1.94 Å, 1 to 2 S at 2.32–2.40 Å, 0 to 1 Ru at 2.74 Å
C: neighbours 1 O at 1.14 Å, 1 Ru at 1.89–1.94 Å
S: neighbours 4 Ru at 2.32–2.40 Å
O: neighbours 1 C at 1.14 Å
Volume 368.4 Å³ per formula unit, formation energy -1427 kJ/mol

### C2H6O4S
Space group Fdd2 (No. 43), 104 atoms in the conventional cell
Cell: a = 11.875 Å, b = 16.167 Å, c = 5.687 Å
H ×16; neighbours 1 C at 1.08 Å
H ×16; neighbours 1 C at 1.08 Å
H ×16; neighbours 1 C at 1.09 Å
C ×16; neighbours 3 H at 1.08 Å, 1 O at 1.46 Å
S ×8; neighbours 4 O at 1.42–1.55 Å
O ×16; neighbours 1 S at 1.42 Å
O ×16; neighbours 1 C at 1.46 Å, 1 S at 1.55 Å
Volume 136.5 Å³ per formula unit, formation energy -849 kJ/mol

Relaxed crystal structure

### C2H6O4S
Space group C2/c (No. 15), 52 atoms in the conventional cell
Cell: a = 11.857 Å, b = 5.809 Å, c = 8.590 Å, β = 125.20 °
H ×8; neighbours 1 C at 1.08 Å
H ×8; neighbours 1 C at 1.09 Å
H ×8; neighbours 1 C at 1.09 Å
C ×8; neighbours 3 H at 1.08 Å, 1 O at 1.46 Å
S ×4; neighbours 4 O at 1.42–1.56 Å
O ×8; neighbours 1 S at 1.42 Å
O ×8; neighbours 1 C at 1.46 Å, 1 S at 1.56 Å
Volume 120.9 Å³ per formula unit, formation energy -853 kJ/mol